## Relaxed crystal structures (calculated, ±0.03 eV per atom)

### Li4Co3Ni2Mn3O16
Space group Cm (No. 8), 56 atoms in the conventional cell
Cell: a = 9.696 Å, b = 5.616 Å, c = 9.202 Å, β = 91.78 °
Li ×2 at 0.1628 0.5000 0.1000
Li ×2 at 0.5106 0.5000 0.0028
Li ×2 at 0.5100 0.5000 0.5050
Li ×2 at 0.8286 0.5000 0.6025
Mn ×2 at 0.3321 0.5000 0.7878
Mn ×4 at 0.9141 0.7476 0.2866
Co ×4 at 0.0848 0.7443 0.7863
Co ×2 at 0.6706 0.5000 0.2864
Ni ×2 at 0.1638 0.5000 0.5174
Ni ×2 at 0.8317 0.5000 0.0129
O ×4 at 0.0822 0.7532 0.3992
O ×2 at 0.0148 0.5000 0.6690
O ×2 at 0.1704 0.5000 0.8932
O ×2 at 0.4973 0.5000 0.6900
O ×2 at 0.4968 0.5000 0.1891
O ×4 at 0.2367 0.7203 0.6599
O ×2 at 0.6664 0.5000 0.8950
O ×2 at 0.3403 0.5000 0.3980
O ×4 at 0.7552 0.7227 0.1638
O ×2 at 0.8376 0.5000 0.3945
O ×4 at 0.9213 0.7585 0.8986
O ×2 at 0.9773 0.5000 0.1597
Volume 250.4 Å³ per formula unit, formation energy -46.27 eV per formula unit

### Li3CoNiMnO6
Space group C2 (No. 5), 24 atoms in the conventional cell
Cell: a = 4.931 Å, b = 8.540 Å, c = 4.990 Å, β = 109.28 °
Li ×2 at 0.0000 0.1654 0.5000
Li ×2 at 0.0000 0.5036 0.5000
Li ×2 at 0.0000 0.8328 0.5000
Mn ×2 at 0.0000 0.3332 0.0000
Co ×2 at 0.0000 0.6666 0.0000
Ni ×2 at 0.0000 0.9998 0.0000
O ×4 at 0.7770 0.4987 0.7730
O ×4 at 0.2473 0.3240 0.7761
O ×4 at 0.2506 0.6768 0.7756
Volume 99.2 Å³ per formula unit, formation energy -22.75 eV per formula unit

### Li12CoNi10MnO24
Space group P-1 (No. 2), 48 atoms in the conventional cell
Cell: a = 5.706 Å, b = 5.720 Å, c = 14.034 Å, α = 89.70 °, β = 89.90 °, γ = 60.10 °
Li ×2 at 0.8373 0.3257 0.6686
Li ×2 at 0.3363 0.3273 0.6658
Li ×2 at 0.8371 0.8249 0.6683
Li ×2 at 0.3377 0.8276 0.6659
Li ×1 at 0.5000 0.5000 0.0000
Li ×1 at 0.0000 0.5000 0.0000
Li ×1 at 0.5000 0.0000 0.0000
Li ×1 at 0.0000 0.0000 0.0000
Mn ×1 at 0.5000 0.0000 0.5000
Co ×1 at 0.0000 0.0000 0.5000
Ni ×2 at 0.8307 0.3381 0.1666
Ni ×2 at 0.3308 0.3383 0.1661
Ni ×2 at 0.8307 0.8382 0.1667
Ni ×2 at 0.3308 0.8383 0.1665
Ni ×1 at 0.5000 0.5000 0.5000
Ni ×1 at 0.0000 0.5000 0.5000
O ×2 at 0.8229 0.3561 0.9152
O ×2 at 0.3464 0.3055 0.9036
O ×2 at 0.8171 0.8346 0.9065
O ×2 at 0.3490 0.8332 0.9069
O ×2 at 0.8220 0.3270 0.4261
O ×2 at 0.3520 0.3264 0.4273
O ×2 at 0.8215 0.8513 0.4246
O ×2 at 0.3228 0.8610 0.4226
O ×2 at 0.4778 0.5115 0.2394
O ×2 at 0.0112 0.5089 0.2406
O ×2 at 0.4834 0.0341 0.2462
O ×2 at 0.0084 0.9819 0.2375
Volume 397.1 Å³ per formula unit, formation energy -78.51 eV per formula unit

### Li4Co2NiMnO8
Space group P2/m (No. 10), 16 atoms in the conventional cell
Cell: a = 4.926 Å, b = 2.830 Å, c = 9.536 Å, β = 99.49 °
Li ×2 at 0.2567 0.0000 0.7649
Li ×2 at 0.7500 0.5000 0.7649
Mn ×1 at 0.0000 0.5000 0.5000
Co ×1 at 0.5000 0.5000 0.0000
Co ×1 at 0.5000 0.0000 0.5000
Ni ×1 at 0.0000 0.0000 0.0000
O ×2 at 0.3659 0.5000 0.6067
O ×2 at 0.8606 0.5000 0.1123
O ×2 at 0.8666 0.0000 0.6109
O ×2 at 0.3867 0.0000 0.1144
Volume 131.1 Å³ per formula unit, formation energy -28.80 eV per formula unit